Relaxed crystal structures (calculated, machine-learned potential, ±3 kJ/mol per atom)

### LiMnF3
Space group C2/c (No. 15), 40 atoms in the conventional cell
Cell: a = 9.667 Å, b = 9.058 Å, c = 5.474 Å, β = 100.06 °
Li ×8 at 0.1932 0.5886 0.3004; neighbours 4 F at 1.84–1.90 Å
Mn ×4 at 0.0000 0.9041 0.2500; neighbours 6 F at 2.05–2.15 Å
Mn ×4 at 0.0000 0.2964 0.2500; neighbours 6 F at 2.04–2.30 Å
F ×8 at 0.3923 0.5901 0.3747; neighbours 1 Li at 1.90 Å, 3 Mn at 2.14–2.30 Å
F ×8 at 0.1404 0.4248 0.1085; neighbours 2 Li at 1.84 Å, 1 Mn at 2.04 Å
F ×8 at 0.1126 0.7440 0.1064; neighbours 1 Li at 1.85 Å, 2 Mn at 2.05–2.09 Å
Volume 59.0 Å³ per formula unit, formation energy -1465 kJ/mol

### Li2Mn3F8
Space group I4_1/a (No. 88), 104 atoms in the conventional cell, origin choice 2
Cell: a = 10.838 Å, c = 10.082 Å
Li ×16 at 0.0962 0.4369 0.3745; neighbours 5 F at 1.93–2.05 Å
Mn ×16 at 0.3064 0.3841 0.1453; neighbours 7 F at 2.06–2.50 Å
Mn ×4 at 0.5000 0.2500 0.8750; neighbours 4 F at 1.98 Å
Mn ×4 at 0.0000 0.7500 0.8750; neighbours 8 F at 2.12–2.45 Å
F ×16 at 0.1946 0.2944 0.0118; neighbours 1 Li at 2.05 Å, 3 Mn at 2.06–2.45 Å
F ×16 at 0.3697 0.2117 0.7440; neighbours 2 Mn at 1.98–2.19 Å, 1 Li at 1.99 Å
F ×16 at 0.3652 0.2147 0.2276; neighbours 1 Li at 1.98 Å, 3 Mn at 2.11–2.50 Å
F ×16 at 0.2123 0.0214 0.7393; neighbours 2 Li at 1.93–2.00 Å, 2 Mn at 2.15–2.18 Å
Volume 148.0 Å³ per formula unit, formation energy -3759 kJ/mol

### Li3MnF6
Space group P2_1/c (No. 14), 20 atoms in the conventional cell
Cell: a = 4.989 Å, b = 5.068 Å, c = 8.934 Å, β = 121.82 °
Li ×2 at 0.0000 0.5000 0.0000; neighbours 6 F at 1.99–2.07 Å
Li ×4 at 0.7696 0.9667 0.7517; neighbours 4 F at 1.87–1.96 Å
Mn ×2 at 0.5000 0.5000 0.5000; neighbours 6 F at 1.84–2.09 Å
F ×4 at 0.1189 0.4044 0.2505; neighbours 3 Li at 1.87–2.05 Å, 1 Mn at 2.09 Å
F ×4 at 0.4220 0.1862 0.5746; neighbours 1 Mn at 1.84 Å, 2 Li at 1.96–2.07 Å
F ×4 at 0.7520 0.1672 0.9322; neighbours 1 Mn at 1.86 Å, 2 Li at 1.95–1.99 Å
Volume 96.0 Å³ per formula unit, formation energy -2903 kJ/mol

### LiMnF4
Space group C2/m (No. 12), 24 atoms in the conventional cell
Cell: a = 13.120 Å, b = 3.826 Å, c = 6.251 Å, β = 108.35 °
Li ×4 at 0.1967 0.0000 0.8103; neighbours 5 F at 1.87–2.06 Å
Mn ×4 at 0.1087 0.0000 0.1983; neighbours 6 F at 1.76–2.11 Å
F ×4 at 0.0598 0.0000 0.8814; neighbours 2 Mn at 1.88–2.11 Å, 1 Li at 1.98 Å
F ×4 at 0.1434 0.0000 0.4946; neighbours 1 Mn at 1.76 Å, 1 Li at 1.87 Å
F ×4 at 0.2470 0.5000 0.8428; neighbours 1 Mn at 1.99 Å, 3 Li at 2.01–2.06 Å
F ×4 at 0.1111 0.5000 0.1915; neighbours 2 Mn at 1.91 Å
Volume 74.5 Å³ per formula unit, formation energy -1650 kJ/mol

### Li2MnF4
Space group Fd-3m (No. 227), 56 atoms in the conventional cell, origin choice 2
Cell: a = 8.409 Å
Li ×16 at 0.7500 0.7500 0.0000; neighbours 6 F at 2.01 Å
Mn ×8 at 0.6250 0.6250 0.6250; neighbours 4 F at 1.98 Å
F ×32 at 0.0109 0.5109 0.7391; neighbours 1 Mn at 1.98 Å, 3 Li at 2.01 Å
Volume 74.3 Å³ per formula unit, formation energy -2057 kJ/mol
Same arrangement of atoms: HgAl2Se4, ZnIn2O4, MgPm2Se4, CuCr2Se4

### Li2Mn3F8
Space group P4_332 (No. 212), 52 atoms in the conventional cell
Cell: a = 8.563 Å
Li ×8 at 0.4759 0.4759 0.4759; neighbours 4 F at 1.87–1.94 Å
Mn ×12 at 0.6616 0.5884 0.1250; neighbours 6 F at 2.05–2.21 Å
F ×24 at 0.6459 0.6369 0.8847; neighbours 1 Li at 1.87 Å, 2 Mn at 2.05–2.10 Å
F ×8 at 0.6550 0.8450 0.1550; neighbours 1 Li at 1.94 Å, 3 Mn at 2.21 Å
Volume 157.0 Å³ per formula unit, formation energy -3782 kJ/mol